## Mg6TiFe polymorphs (computed, ±7 meV/atom)

1) Amm2, 158.5 Å³ per formula unit, relative energy 0 meV/atom
   Mg: 2 Fe at 2.89–3.36 Å, 8 Mg at 2.92–3.13 Å, 2 Ti at 3.04 Å
   Mg: 10 Mg at 2.98–3.12 Å, 2 Fe at 3.03 Å
   Mg: 8 Mg at 2.91–3.18 Å, 2 Ti at 2.93–3.31 Å, 2 Fe at 3.05 Å
   Mg: 10 Mg at 2.98–3.18 Å, 2 Ti at 3.04 Å
   Ti: 2 Fe at 2.74 Å, 10 Mg at 2.93–3.31 Å
   Fe: 2 Ti at 2.74 Å, 10 Mg at 2.89–3.36 Å

2) Amm2, 158.5 Å³ per formula unit, relative energy 38 meV/atom
   Mg: 8 Mg at 2.97–3.09 Å, 2 Fe at 3.06–3.15 Å, 2 Ti at 3.09–3.12 Å
   Mg: 8 Mg at 2.92–3.29 Å, 2 Fe at 2.99 Å, 2 Ti at 3.02 Å
   Mg: 10 Mg at 2.92–3.29 Å, 2 Fe at 2.94 Å
   Mg: 2 Ti at 2.96 Å, 10 Mg at 2.98–3.18 Å
   Ti: 10 Mg at 2.96–3.12 Å, 2 Fe at 2.98 Å
   Fe: 10 Mg at 2.94–3.15 Å, 2 Ti at 2.98 Å